LiFeCPO7 polymorphs (computed, machine-learned potential, ±1.7 kcal/mol)

A) P1, 129.7 Å³ per formula unit, energy above the lowest 3.8 kcal/mol; a = 7.959 Å, b = 8.146 Å, c = 9.274 Å, α = 107.1 °, β = 105.9 °, γ = 103.7 °
   Li: 4 to 5 O at 1.90–2.40 Å
   Fe: 6 O at 1.81–2.17 Å
   P: 4 O at 1.51–1.56 Å
   C: 3 O at 1.22–1.33 Å
   O: 0 to 1 C at 1.22–1.33 Å, 0 to 2 Li at 1.90–2.40 Å, 0 to 1 Fe at 1.81–2.17 Å, 0 to 1 P at 1.51–1.56 Å

B) P1, 128.2 Å³ per formula unit, energy above the lowest 0.6 kcal/mol; a = 4.905 Å, b = 6.320 Å, c = 8.368 Å, α = 95.7 °, β = 94.9 °, γ = 94.0 °
   Li: 4 O at 1.87–2.24 Å
   Fe: 6 O at 1.86–2.09 Å
   P: 4 O at 1.51–1.56 Å
   C: 3 O at 1.21–1.31 Å
   O: 0 to 1 P at 1.51–1.56 Å, 0 to 1 Fe at 1.86–2.09 Å, 0 to 1 C at 1.21–1.31 Å, 0 to 1 Li at 1.87–2.24 Å

C) P1, 129.5 Å³ per formula unit, energy above the lowest 0.0 kcal/mol; a = 4.923 Å, b = 6.299 Å, c = 8.442 Å, α = 95.5 °, β = 94.5 °, γ = 94.0 °
   Li: 4 O at 1.88–2.17 Å
   Fe: 6 O at 1.84–2.09 Å
   P: 4 O at 1.51–1.56 Å
   C: 3 O at 1.21–1.31 Å
   O: 0 to 1 C at 1.21–1.31 Å, 0 to 1 Fe at 1.84–2.09 Å, 0 to 1 Li at 1.88–2.17 Å, 0 to 1 P at 1.51–1.56 Å

Relaxed crystal structures (±6 kJ/mol per atom)

UFeC2
Space group I-42d (No. 122), 16 atoms in the conventional cell
Cell: a = 5.593 Å, c = 6.116 Å
U ×4 at 0.5000 0.0000 0.2500; neighbours 8 C at 2.39–2.87 Å, 10 Fe at 3.06–3.95 Å, 4 U at 3.19 Å
Fe ×4 at 0.5000 0.5000 0.5000; neighbours 4 C at 1.89 Å, 10 U at 3.06–3.95 Å, 4 Fe at 3.19 Å
C ×8 at 0.3195 0.2500 0.6250; neighbours 2 Fe at 1.89 Å, 4 U at 2.39–2.87 Å
Volume 47.8 Å³ per formula unit, formation energy 116 kJ/mol

VFe11C4
Space group Pm (No. 6), 16 atoms in the conventional cell
Cell: a = 4.956 Å, b = 4.212 Å, c = 7.593 Å, β = 92.85 °
V ×1 at 0.4274 0.0000 0.1776; neighbours 4 C at 2.14–2.17 Å, 12 Fe at 2.41–3.34 Å
Fe ×1 at 0.8332 0.0000 0.3657; neighbours 2 C at 2.17 Å, 2 V at 2.41–3.34 Å, 10 Fe at 2.41–2.91 Å
Fe ×1 at 0.9393 0.0000 0.0501; neighbours 4 C at 2.09–2.40 Å, 9 Fe at 2.37–2.99 Å, 2 V at 2.56–2.76 Å
Fe ×1 at 0.4357 0.5000 0.7253; neighbours 2 C at 2.17 Å, 12 Fe at 2.40–3.15 Å
Fe ×1 at 0.7804 0.5000 0.1616; neighbours 4 C at 2.10–2.38 Å, 9 Fe at 2.39–3.04 Å, 2 V at 2.74 Å
Fe ×1 at 0.9932 0.5000 0.5440; neighbours 2 C at 2.29 Å, 14 Fe at 2.39–3.15 Å
Fe ×1 at 0.8964 0.5000 0.8497; neighbours 2 C at 2.19 Å, 12 Fe at 2.39–3.34 Å
Fe ×1 at 0.5129 0.5000 0.4151; neighbours 2 C at 2.19 Å, 11 Fe at 2.39–3.04 Å, 2 V at 2.79 Å
Fe ×1 at 0.2132 0.0000 0.8034; neighbours 2 C at 2.16 Å, 12 Fe at 2.37–3.05 Å, 1 V at 2.98 Å
Fe ×1 at 0.2895 0.0000 0.4953; neighbours 2 C at 2.22 Å, 11 Fe at 2.39–3.13 Å, 1 V at 2.54 Å
Fe ×1 at 0.3024 0.5000 0.0401; neighbours 4 C at 2.12–2.16 Å, 2 V at 2.42 Å, 10 Fe at 2.42–3.34 Å
Fe ×1 at 0.7324 0.0000 0.6732; neighbours 2 C at 2.27 Å, 14 Fe at 2.41–3.13 Å
C ×2 at 0.5804 0.1782 0.9329; neighbours 1 C at 1.50 Å, 7 Fe at 2.09–2.38 Å, 1 V at 2.17 Å
C ×2 at 0.1421 0.6756 0.2810; neighbours 1 C at 1.48 Å, 7 Fe at 2.10–2.40 Å, 1 V at 2.14 Å
Volume 158.3 Å³ per formula unit, formation energy 349 kJ/mol

V3Fe3C
Space group Fd-3m (No. 227), 112 atoms in the conventional cell, origin choice 2
Cell: a = 10.802 Å
V ×48 at 0.8750 0.3750 0.6841; neighbours 2 C at 2.04 Å, 6 Fe at 2.56–2.76 Å, 8 V at 2.85–2.92 Å
Fe ×16 at 0.5000 0.7500 0.2500; neighbours 6 Fe at 2.34 Å, 6 V at 2.76 Å
Fe ×32 at 0.7917 0.4583 0.4583; neighbours 6 Fe at 2.34–2.54 Å, 6 V at 2.56–2.75 Å
C ×16 at 0.5000 0.2500 0.2500; neighbours 6 V at 2.04 Å
Volume 78.8 Å³ per formula unit, formation energy -128 kJ/mol

Fe2C polymorphs (±7 meV/atom)

a) Pnma, 26.3 Å³ per formula unit, energy above the lowest 105 meV/atom
   Fe: 3 C at 1.94–1.98 Å, 10 Fe at 2.46–2.63 Å
   Fe: 4 C at 2.10–2.13 Å, 12 Fe at 2.46–3.18 Å
   C: 7 Fe at 1.94–2.13 Å
b) P-3m1, 28.8 Å³ per formula unit, energy above the lowest 95 meV/atom
   Fe: 3 C at 1.93 Å, 12 Fe at 2.64–2.82 Å
   C: 6 Fe at 1.93 Å
c) Pnnm, 28.6 Å³ per formula unit, energy above the lowest 0 meV/atom
   Fe: 3 C at 1.92–1.94 Å, 12 Fe at 2.61–2.83 Å
   C: 6 Fe at 1.92–1.94 Å